Crystal structures (computed, ±5 kJ/mol per atom)

K4Pt2I9
Space group Cmmm (No. 65), 150 atoms in the conventional cell
Cell: a = 10.941 Å, b = 54.792 Å, c = 9.879 Å
K ×8 at 0.7707 0.5457 0.5000; neighbours 9 I at 3.54–3.82 Å
K ×8 at 0.2705 0.5539 0.0000; neighbours 9 I at 3.55–3.83 Å
K ×8 at 0.7713 0.3464 0.5000; neighbours 9 I at 3.56–3.82 Å
K ×8 at 0.2719 0.3548 0.0000; neighbours 9 I at 3.53–3.82 Å
K ×4 at 0.2500 0.2500 0.5000; neighbours 10 I at 3.88–3.99 Å
K ×4 at 0.7500 0.2500 0.0000; neighbours 8 I at 3.49 Å
Pt ×8 at 0.5000 0.5997 0.7047; neighbours 5 I at 2.63–2.92 Å
Pt ×4 at 0.0000 0.5000 0.7949; neighbours 5 I at 2.63–2.91 Å
Pt ×8 at 0.0000 0.3008 0.7903; neighbours 5 I at 2.63–2.87 Å
I ×4 at 0.5000 0.5996 0.0000; neighbours 2 Pt at 2.92 Å, 4 K at 3.53 Å
I ×16 at 0.7407 0.5997 0.2920; neighbours 1 Pt at 2.63 Å, 4 K at 3.61–3.83 Å
I ×8 at 0.0000 0.5481 0.7918; neighbours 1 Pt at 2.63 Å, 4 K at 3.62–3.82 Å
I ×8 at 0.5000 0.5516 0.2921; neighbours 1 Pt at 2.63 Å, 4 K at 3.62–3.83 Å
I ×8 at 0.2406 0.5000 0.7917; neighbours 1 Pt at 2.63 Å, 4 K at 3.61–3.82 Å
I ×2 at 0.0000 0.5000 0.5000; neighbours 2 Pt at 2.91 Å, 4 K at 3.54 Å
I ×8 at 0.0000 0.3488 0.7923; neighbours 1 Pt at 2.63 Å, 4 K at 3.63–3.82 Å
I ×8 at 0.5000 0.3523 0.7078; neighbours 1 Pt at 2.63 Å, 4 K at 3.62–3.82 Å
I ×16 at 0.2408 0.3011 0.2126; neighbours 1 Pt at 2.63 Å, 4 K at 3.50–3.99 Å
I ×4 at 0.0000 0.3001 0.5000; neighbours 2 Pt at 2.87 Å, 4 K at 3.56–3.88 Å
I ×8 at 0.5000 0.2474 0.7810; neighbours 1 Pt at 2.64 Å, 4 K at 3.49–3.90 Å
Volume 592.2 Å³ per formula unit, formation energy -1301 kJ/mol

---

Cu3AlW4O12
Space group Imm2 (No. 44), 40 atoms in the conventional cell
Cell: a = 7.729 Å, b = 7.758 Å, c = 7.456 Å
Al ×2 at 0.0000 0.5000 0.1828; neighbours 4 O at 1.78–1.80 Å
Cu ×2 at 0.0000 0.0000 0.4825; neighbours 2 O at 2.27 Å
Cu ×2 at 0.0000 0.5000 0.5397; neighbours 4 O at 2.07–2.43 Å
Cu ×2 at 0.5000 0.5000 0.4856; neighbours 4 O at 2.15 Å
W ×8 at 0.7567 0.2604 0.7415; neighbours 6 O at 1.91–2.11 Å
O ×8 at 0.8028 0.1950 0.9888; neighbours 2 W at 1.95–1.97 Å, 1 Cu at 2.15 Å
O ×4 at 0.0000 0.2965 0.2919; neighbours 1 Al at 1.78 Å, 2 W at 2.07 Å, 1 Cu at 2.43 Å
O ×4 at 0.2329 0.5000 0.1656; neighbours 1 Al at 1.80 Å, 2 W at 2.11 Å
O ×4 at 0.7676 0.0000 0.2974; neighbours 2 W at 1.91 Å, 1 Cu at 2.27 Å
O ×4 at 0.0000 0.2761 0.6918; neighbours 2 W at 1.92 Å, 1 Cu at 2.07 Å
Volume 223.5 Å³ per formula unit, formation energy -3155 kJ/mol

---

NiBBi
Space group F-43m (No. 216), 12 atoms in the conventional cell
Cell: a = 5.762 Å
Ni ×4 at 0.7500 0.7500 0.2500; neighbours 4 Bi at 2.49 Å, 4 B at 2.49 Å
Bi ×4 at 0.0000 0.0000 0.5000; neighbours 4 Ni at 2.49 Å, 6 B at 2.88 Å
B ×4 at 0.0000 0.5000 0.5000; neighbours 4 Ni at 2.49 Å, 6 Bi at 2.88 Å
Volume 47.8 Å³ per formula unit, formation energy 253 kJ/mol
Same arrangement of atoms: NbPtGa, MnTcOs, LiInGe, ZrRuSb

---

Zn3H8P2O12
Space group Pnma (No. 62), 100 atoms in the conventional cell
Cell: a = 10.619 Å, b = 18.650 Å, c = 4.916 Å
Zn ×4 at 0.7282 0.7500 0.4166; neighbours 6 O at 2.05–2.22 Å
Zn ×8 at 0.6436 0.4969 0.7840; neighbours 4 O at 1.90–1.98 Å
P ×8 at 0.6050 0.5943 0.2784; neighbours 4 O at 1.51–1.57 Å
H ×8 at 0.6111 0.7097 0.8675; neighbours 1 O at 0.98 Å
H ×8 at 0.8768 0.7098 0.0225; neighbours 1 O at 0.97 Å
H ×8 at 0.7648 0.6348 0.6902; neighbours 1 O at 0.97 Å
H ×8 at 0.8948 0.6445 0.5547; neighbours 1 O at 0.98 Å
O ×4 at 0.6037 0.7500 0.7418; neighbours 2 H at 0.98 Å, 1 Zn at 2.07 Å
O ×4 at 0.8779 0.7500 0.1477; neighbours 2 H at 0.97 Å, 1 Zn at 2.07 Å
O ×8 at 0.8317 0.6697 0.6631; neighbours 2 H at 0.97 Å, 1 Zn at 2.22 Å
O ×8 at 0.6486 0.6681 0.1966; neighbours 1 P at 1.51 Å, 1 Zn at 2.05 Å
O ×8 at 0.6150 0.5839 0.5870; neighbours 1 P at 1.53 Å, 1 Zn at 1.91 Å
O ×8 at 0.9710 0.5807 0.3264; neighbours 1 P at 1.53 Å, 1 Zn at 1.90 Å
O ×8 at 0.6908 0.5351 0.1450; neighbours 1 P at 1.57 Å, 2 Zn at 1.98 Å
Volume 243.4 Å³ per formula unit, formation energy -4197 kJ/mol

---

Ca2Nb2SbO8
Space group P-1 (No. 2), 26 atoms in the conventional cell
Cell: a = 5.413 Å, b = 6.891 Å, c = 9.986 Å, α = 70.39 °, β = 89.68 °, γ = 88.58 °
Ca ×2 at 0.2590 0.4698 0.3986; neighbours 8 O at 2.26–3.13 Å
Ca ×2 at 0.2466 0.8546 0.5699; neighbours 6 O at 2.27–2.54 Å
Nb ×2 at 0.2508 0.2448 0.7484; neighbours 6 O at 1.84–2.20 Å
Nb ×2 at 0.2744 0.0092 0.2354; neighbours 6 O at 1.84–2.19 Å
Sb ×2 at 0.2443 0.6792 0.0081; neighbours 4 O at 2.00–2.17 Å
O ×2 at 0.8801 0.2353 0.8303; neighbours 1 Sb at 2.00 Å, 2 Nb at 2.16–2.19 Å, 1 Ca at 2.60 Å
O ×2 at 0.6081 0.0657 0.1288; neighbours 1 Sb at 2.01 Å, 2 Nb at 2.07–2.20 Å
O ×2 at 0.4291 0.3556 0.8602; neighbours 1 Nb at 1.84 Å, 1 Sb at 2.17 Å, 1 Ca at 2.99 Å
O ×2 at 0.0863 0.1901 0.0933; neighbours 1 Nb at 1.84 Å, 1 Sb at 2.09 Å
O ×2 at 0.5227 0.2400 0.6102; neighbours 2 Nb at 2.02–2.16 Å, 3 Ca at 2.32–2.59 Å
O ×2 at 0.9735 0.9020 0.3655; neighbours 2 Nb at 2.07–2.15 Å, 3 Ca at 2.30–3.13 Å
O ×2 at 0.6538 0.8359 0.6455; neighbours 1 Nb at 1.89 Å, 3 Ca at 2.32–2.54 Å
O ×2 at 0.8426 0.4815 0.3838; neighbours 1 Nb at 1.96 Å, 3 Ca at 2.26–2.37 Å
Volume 175.4 Å³ per formula unit, formation energy -3365 kJ/mol

---

ErAg2
Space group I4/mmm (No. 139), 6 atoms in the conventional cell
Cell: a = 3.644 Å, c = 9.139 Å
Er ×2 at 0.0000 0.0000 0.0000; neighbours 10 Ag at 3.01 Å, 4 Er at 3.64 Å
Ag ×4 at 0.0000 0.0000 0.3289; neighbours 5 Ag at 2.95–3.13 Å, 5 Er at 3.01 Å
Volume 60.7 Å³ per formula unit, formation energy -87 kJ/mol
Same arrangement of atoms: YAg2, TiAu2, TaNi2, ErAu2